# CeJ2Si2 in I4/mmm (No. 139): J = Co, Rh and Ir (calculated, ±0.05 eV/atom)

| compound | a (Å) | c (Å) | J–Si distance (Å) | formation energy from the elements (eV/atom) |
| --- | --- | --- | --- | --- |
| CeCo2Si2 | 3.939 | 9.841 | 2.30 | -0.793 |
| CeRh2Si2 | 4.077 | 10.103 | 2.40 | -1.121 |
| CeIr2Si2 | 4.082 | 10.119 | 2.40 | -1.081 |

* * *

# CeM2Si2 in I4/mmm (No. 139): M = Ni, Pd and Pt

compound  a (Å)  c (Å)  formation energy (eV/atom)
CeNi2Si2  4.029  9.538  -0.852
CePd2Si2  4.192  9.924  -0.993
CePt2Si2  4.178  9.988  -1.050

* * *

# QAgHg2 in Fm-3m (No. 225): Q = Eu, Dy, Yb and Lu

| compound | a (Å) | volume per formula unit (Å³) | Q–Hg distance (Å) | energy of formation (eV/atom) |
| --- | --- | --- | --- | --- |
| EuAgHg2 | 7.207 | 93.6 | 3.12 | -0.393 |
| DyAgHg2 | 6.953 | 84.1 | 3.01 | -0.466 |
| YbAgHg2 | 7.014 | 86.3 | 3.04 | -0.398 |
| LuAgHg2 | 6.869 | 81.0 | 2.97 | -0.408 |

* * *

# QAgPb in P-3m1 (No. 164): Q = La, Ce, Nd and Dy (±1.2 kcal/mol per atom)

compound  a (Å)  c (Å)  Q–Pb distance (Å)  energy of formation (kcal/mol)
LaAgPb    4.932  7.802  3.30               −24
CeAgPb    4.919  7.663  3.27               −21
NdAgPb    4.877  7.599  3.23               −21
DyAgPb    4.788  7.584  3.16               −17

* * *

# LAgSi2 in Cmcm (No. 63): L = La, Ce, Pr and Nd

compound: LaAgSi2, CeAgSi2, PrAgSi2, NdAgSi2
a (Å): 4.296, 4.214, 4.207, 4.182
b (Å): 17.449, 17.456, 17.438, 17.423
c (Å): 4.274, 4.214, 4.211, 4.199
volume per formula unit (Å³): 80.1, 77.5, 77.2, 76.5
L–Si distance (Å): 3.14, 3.09, 3.09, 3.08
formation energy from the elements (kcal/mol): -51, -52, -51, -50

* * *

# GAl3 in P6_3/mmc (No. 194): G = La, Ce, Pr and Nd (±0.05 eV/atom)

compound: LaAl3, CeAl3, PrAl3, NdAl3
a (Å): 6.647, 6.434, 6.470, 6.430
c (Å): 4.593, 4.595, 4.592, 4.593
volume per formula unit (Å³): 87.9, 82.4, 83.2, 82.2
formation energy (eV/atom): -0.493, -0.510, -0.503, -0.497